Ca2V3O8 polymorphs (computed, machine-learned potential, ±2 kcal/mol)

a) C2/m, 154.8 Å³ per formula unit, relative energy 0.0 kcal/mol; a = 11.144 Å, b = 6.142 Å, c = 4.854 Å, β = 111.3 °
   Ca (0.725, 0.000, 0.160): 6 O at 2.29–2.41 Å
   V (0.500, 0.500, 0.000): 6 O at 1.83–1.98 Å
   V (0.500, 0.228, 0.500): 6 O at 1.84–2.17 Å, 1 V at 2.80 Å
   O (0.896, 0.500, 0.546): 2 V at 1.88 Å, 1 Ca at 2.30 Å
   O (0.900, 0.000, 0.607): 3 V at 1.83–2.17 Å, 1 Ca at 2.33 Å
   O (0.604, 0.719, 0.887): 2 V at 1.84–1.98 Å, 2 Ca at 2.29–2.41 Å

b) P6_3, 160.6 Å³ per formula unit, relative energy 30.9 kcal/mol; a = 5.938 Å, c = 10.518 Å
   Ca (0.667, 0.333, 0.017): 6 O at 2.32 Å
   Ca (0.667, 0.333, 0.441): 4 O at 2.15–2.22 Å
   V (0.674, 0.812, 0.247): 6 O at 1.74–2.12 Å
   O (0.865, 0.173, 0.151): 2 V at 1.74–2.12 Å, 1 Ca at 2.32 Å
   O (0.533, 0.493, 0.848): 2 V at 1.92–2.00 Å, 2 Ca at 2.15–2.33 Å
   O (0.000, 0.000, 0.346): 3 V at 1.98 Å
   O (0.333, 0.667, 0.152): 3 V at 2.02 Å, 1 Ca at 2.22 Å

---

Ca2VN3 polymorphs (±7 meV/atom)

1) P-1, 84.1 Å³ per formula unit, relative energy 71 meV/atom
   Ca: 7 N at 2.37–2.81 Å
   Ca: 7 N at 2.41–3.05 Å
   V: 4 N at 1.75–1.89 Å, 1 V at 2.60 Å
   N: 2 V at 1.86–1.89 Å, 4 Ca at 2.56–2.81 Å
   N: 1 V at 1.75 Å, 5 Ca at 2.41–2.81 Å
   N: 1 V at 1.77 Å, 5 Ca at 2.37–3.05 Å
2) C2/c, 83.6 Å³ per formula unit, relative energy 0 meV/atom
   Ca: 7 N at 2.42–3.13 Å
   Ca: 7 N at 2.45–3.19 Å
   V: 4 N at 1.74–1.88 Å
   N: 2 V at 1.88 Å, 4 Ca at 2.57–2.72 Å
   N: 2 V at 1.85 Å, 4 Ca at 2.57–2.76 Å
   N: 1 V at 1.77 Å, 5 Ca at 2.42–3.19 Å
   N: 1 V at 1.74 Å, 5 Ca at 2.45–3.13 Å